## Relaxed crystal structures (calculated, ±5 kJ/mol per atom)

Co2ZnSn
Space group Fm-3m (No. 225), 16 atoms in the conventional cell
Cell: a = 5.968 Å
Zn ×4 at 0.5000 0.0000 0.5000; neighbours 8 Co at 2.58 Å, 6 Sn at 2.98 Å
Co ×8 at 0.7500 0.2500 0.7500; neighbours 4 Sn at 2.58 Å, 4 Zn at 2.58 Å, 6 Co at 2.98 Å
Sn ×4 at 0.5000 0.0000 0.0000; neighbours 8 Co at 2.58 Å, 6 Zn at 2.98 Å
Volume 53.1 Å³ per formula unit, formation energy -33 kJ/mol
Same arrangement of atoms: ScRh2Si, RhAgCd2, TiCu2Ga, Mg2GdAg

---

Zr18Co5Sn4
Space group Pm (No. 6), 27 atoms in the conventional cell
Cell: a = 7.897 Å, b = 3.387 Å, c = 20.858 Å, β = 100.86 °
Zr ×1 at 0.7572 0.5000 0.9988; neighbours 3 Co at 2.57–3.07 Å, 1 Sn at 3.01 Å, 10 Zr at 3.15–3.39 Å
Zr ×1 at 0.4234 0.5000 0.3360; neighbours 2 Co at 2.57 Å, 2 Sn at 3.07 Å, 10 Zr at 3.26–3.43 Å
Zr ×1 at 0.0906 0.5000 0.6701; neighbours 3 Co at 2.55–3.08 Å, 1 Sn at 2.99 Å, 10 Zr at 3.18–3.39 Å
Zr ×1 at 0.7483 0.5000 0.2509; neighbours 2 Co at 2.60 Å, 2 Sn at 3.06–3.13 Å, 10 Zr at 3.19–3.39 Å
Zr ×1 at 0.4099 0.5000 0.5868; neighbours 3 Co at 2.55–3.10 Å, 1 Sn at 2.95 Å, 10 Zr at 3.17–3.44 Å
Zr ×1 at 0.0735 0.5000 0.9164; neighbours 3 Co at 2.54–3.07 Å, 1 Sn at 2.99 Å, 10 Zr at 3.19–3.43 Å
Zr ×1 at 0.1649 0.5000 0.0799; neighbours 2 Co at 2.57 Å, 2 Sn at 2.99–3.07 Å, 10 Zr at 3.24–3.44 Å
Zr ×1 at 0.8313 0.5000 0.4150; neighbours 3 Co at 2.56–3.05 Å, 1 Sn at 3.08 Å, 10 Zr at 3.18–3.39 Å
Zr ×1 at 0.5010 0.5000 0.7465; neighbours 3 Co at 2.56–3.06 Å, 1 Sn at 3.00 Å, 10 Zr at 3.19–3.41 Å
Zr ×1 at 0.0660 0.0000 0.3345; neighbours 4 Sn at 2.97–3.02 Å, 1 Co at 3.15 Å, 11 Zr at 3.21–4.32 Å
Zr ×1 at 0.7367 0.0000 0.6515; neighbours 3 Co at 2.68–3.28 Å, 2 Sn at 3.16 Å, 10 Zr at 3.17–3.59 Å
Zr ×1 at 0.4016 0.0000 0.9837; neighbours 3 Co at 2.69–3.23 Å, 2 Sn at 3.10 Å, 11 Zr at 3.19–4.34 Å
Zr ×1 at 0.8688 0.0000 0.1319; neighbours 4 Sn at 2.97–3.00 Å, 1 Co at 3.17 Å, 12 Zr at 3.23–4.34 Å
Zr ×1 at 0.5662 0.0000 0.4791; neighbours 3 Co at 2.69–3.26 Å, 2 Sn at 3.13 Å, 10 Zr at 3.18–3.63 Å
Zr ×1 at 0.2341 0.0000 0.8106; neighbours 3 Co at 2.67–3.21 Å, 2 Sn at 3.18 Å, 10 Zr at 3.19–3.60 Å
Zr ×1 at 0.4057 0.0000 0.2014; neighbours 4 Sn at 2.96–3.00 Å, 1 Co at 3.13 Å, 11 Zr at 3.19–4.21 Å
Zr ×1 at 0.0283 0.0000 0.5385; neighbours 3 Co at 2.68–3.25 Å, 2 Sn at 3.14 Å, 11 Zr at 3.18–4.32 Å
Zr ×1 at 0.6930 0.0000 0.8688; neighbours 3 Co at 2.70–3.27 Å, 10 Zr at 3.15–3.62 Å, 2 Sn at 3.16 Å
Co ×1 at 0.0017 0.0000 0.9979; neighbours 9 Zr at 2.54–3.27 Å, 2 Co at 3.39 Å
Co ×1 at 0.6668 0.0000 0.3348; neighbours 9 Zr at 2.56–3.26 Å, 2 Co at 3.39 Å
Co ×1 at 0.3311 0.0000 0.6679; neighbours 9 Zr at 2.55–3.28 Å, 2 Co at 3.39 Å
Co ×1 at 0.7789 0.5000 0.5562; neighbours 9 Zr at 2.68–3.10 Å, 2 Co at 3.39 Å
Co ×1 at 0.4412 0.5000 0.8875; neighbours 9 Zr at 2.67–3.07 Å, 2 Co at 3.39 Å
Sn ×1 at 0.5502 0.5000 0.1059; neighbours 9 Zr at 2.99–3.13 Å, 2 Sn at 3.39 Å
Sn ×1 at 0.2274 0.5000 0.4497; neighbours 9 Zr at 2.95–3.14 Å, 2 Sn at 3.39 Å
Sn ×1 at 0.8880 0.5000 0.7774; neighbours 9 Zr at 2.99–3.18 Å, 2 Sn at 3.39 Å
Sn ×1 at 0.1138 0.5000 0.2224; neighbours 9 Zr at 2.96–3.07 Å, 2 Sn at 3.39 Å
Volume 547.8 Å³ per formula unit, formation energy -1051 kJ/mol

---

Zr6CoSn2
Space group P-62m (No. 189), 9 atoms in the conventional cell
Cell: a = 7.920 Å, c = 3.488 Å
Zr ×3 at 0.2432 0.0000 0.5000; neighbours 2 Co at 2.60 Å, 2 Sn at 3.06 Å, 10 Zr at 3.26–3.49 Å
Zr ×3 at 0.6025 0.0000 0.0000; neighbours 4 Sn at 2.99 Å, 1 Co at 3.15 Å, 12 Zr at 3.26–4.20 Å
Co ×1 at 0.0000 0.0000 0.0000; neighbours 9 Zr at 2.60–3.15 Å
Sn ×2 at 0.3333 0.6667 0.5000; neighbours 9 Zr at 2.99–3.06 Å
Volume 189.5 Å³ per formula unit, formation energy -443 kJ/mol
Same arrangement of atoms: Zr6NiSn2, Hf6NiAl2, Zr6NiGa2, Hf6CoSb2

---

ZrCoSn
Space group P-62m (No. 189), 9 atoms in the conventional cell
Cell: a = 7.078 Å, c = 3.597 Å
Zr ×3 at 0.3969 0.3969 0.0000; neighbours 5 Co at 2.81 Å, 6 Sn at 2.99–3.06 Å, 6 Zr at 3.60–3.76 Å
Co ×1 at 0.0000 0.0000 0.0000; neighbours 6 Sn at 2.60 Å, 3 Zr at 2.81 Å
Co ×2 at 0.3333 0.6667 0.5000; neighbours 3 Sn at 2.63 Å, 6 Zr at 2.82 Å
Sn ×3 at 0.0000 0.2658 0.5000; neighbours 4 Co at 2.60–2.63 Å, 6 Zr at 2.99–3.06 Å, 2 Sn at 3.26 Å
Volume 52.0 Å³ per formula unit, formation energy -171 kJ/mol
Same arrangement of atoms: SmPtSn, SmPdIn, LuNiIn, NdPdSn

* * *

## Relaxed crystal structure (±0.07 eV/atom)

### Sr2UCo
Space group Imm2 (No. 44), 8 atoms in the conventional cell
Cell: a = 3.783 Å, b = 10.409 Å, c = 6.761 Å
Sr ×4 at 0.5000 0.6826 0.9297
U ×2 at 0.5000 0.5000 0.4246
Co ×2 at 0.0000 0.5000 0.2073
Volume 133.1 Å³ per formula unit, formation energy 0.429 eV/atom